# Isostructural AGeO3, A = V, Mn, Fe and Co, C2/c (No. 15) (calculated, ±0.03 eV/atom)

| compound | a (Å) | b (Å) | c (Å) | β (°) | volume per formula unit (Å³) | energy of formation (eV/atom) |
| --- | --- | --- | --- | --- | --- | --- |
| VGeO3 | 9.737 | 9.031 | 5.176 | 100.0 | 56.0 | -2.077 |
| MnGeO3 | 9.862 | 9.231 | 5.253 | 101.5 | 58.6 | -2.088 |
| FeGeO3 | 9.740 | 9.094 | 5.177 | 101.6 | 56.1 | -1.807 |
| CoGeO3 | 9.612 | 8.976 | 5.154 | 101.1 | 54.5 | -1.732 |

# Isostructural MGeO3, M = Sm, Tb, Tm and Yb, Pm-3m (No. 221) (±0.7 kcal/mol per atom)

- SmGeO3: a 3.812 Å, formation energy -295 kcal/mol
- TbGeO3: a 3.834 Å, formation energy -267 kcal/mol
- TmGeO3: a 3.756 Å, formation energy -279 kcal/mol
- YbGeO3: a 3.740 Å, formation energy -290 kcal/mol

# Isostructural AIn2S4, A = Cr, Mn, Fe, Cu and Zn, Fd-3m (No. 227) (±3 kJ/mol per atom)

| compound | a (Å) | A–S distance (Å) | formation energy from the elements (kJ/mol) |
| --- | --- | --- | --- |
| CrIn2S4 | 10.650 | 2.41 | -453 |
| MnIn2S4 | 10.692 | 2.44 | -591 |
| FeIn2S4 | 10.589 | 2.38 | -452 |
| CuIn2S4 | 10.460 | 2.30 | -364 |
| ZnIn2S4 | 10.569 | 2.37 | -564 |

# Isostructural CdR2O6, R = V, Nb and Ta, Pbcn (No. 60) (±0.03 eV/atom)

CdV2O6: a 14.118 Å; b 5.676 Å; c 4.917 Å; R–O distance 1.65 Å; formation energy -2.170 eV/atom. CdNb2O6: a 14.752 Å; b 5.834 Å; c 5.122 Å; R–O distance 1.79 Å; formation energy -2.587 eV/atom. CdTa2O6: a 14.754 Å; b 5.841 Å; c 5.132 Å; R–O distance 1.80 Å; formation energy -2.752 eV/atom.